## Crystal structures (computed, machine-learned potential, ±3 kJ/mol per atom)

LiMn2O4
Space group C2/c (No. 15), 28 atoms in the conventional cell
Cell: a = 7.953 Å, b = 8.118 Å, c = 5.761 Å, β = 131.65 °
Li ×4 at 0.7500 0.2500 0.0000; neighbours 6 O at 2.08–2.12 Å
Mn ×4 at 0.2500 0.2500 0.0000; neighbours 6 O at 1.90–2.21 Å
Mn ×4 at 0.5000 0.0000 0.0000; neighbours 6 O at 1.88–1.92 Å
O ×8 at 0.5168 0.2313 0.5113; neighbours 3 Mn at 1.88–2.21 Å, 2 Li at 2.08–2.11 Å
O ×8 at 0.7121 0.0095 0.4457; neighbours 3 Mn at 1.91–1.97 Å, 1 Li at 2.12 Å
Volume 69.5 Å³ per formula unit, formation energy -1375 kJ/mol

Sn2Si2O7
Space group P-1 (No. 2), 44 atoms in the conventional cell
Cell: a = 6.574 Å, b = 6.634 Å, c = 12.716 Å, α = 80.30 °, β = 84.80 °, γ = 82.83 °
Si ×2 at 0.8562 0.6059 0.6273; neighbours 4 O at 1.61–1.65 Å
Si ×2 at 0.9326 0.2104 0.1290; neighbours 4 O at 1.59–1.65 Å
Si ×2 at 0.6491 0.7228 0.4254; neighbours 4 O at 1.60–1.69 Å
Si ×2 at 0.5601 0.7137 0.2011; neighbours 4 O at 1.59–1.74 Å
Sn ×2 at 0.9220 0.3112 0.8602; neighbours 6 O at 1.96–2.12 Å
Sn ×2 at 0.8478 0.0803 0.6497; neighbours 7 O at 2.25–2.77 Å
Sn ×2 at 0.5626 0.7590 0.8843; neighbours 5 O at 2.24–2.66 Å
Sn ×2 at 0.6548 0.2416 0.3589; neighbours 6 O at 1.97–2.24 Å
O ×2 at 0.0488 0.9865 0.1793; neighbours 1 Si at 1.64 Å, 2 Sn at 2.10–2.29 Å
O ×2 at 0.9113 0.6213 0.8642; neighbours 1 Si at 1.63 Å, 2 Sn at 2.06–2.37 Å
O ×2 at 0.9537 0.2633 0.3729; neighbours 1 Si at 1.61 Å, 2 Sn at 2.01–2.53 Å
O ×2 at 0.9097 0.3783 0.6961; neighbours 1 Si at 1.63 Å, 2 Sn at 2.07–2.25 Å
O ×2 at 0.7371 0.9364 0.3784; neighbours 1 Si at 1.60 Å, 2 Sn at 2.01–2.71 Å
O ×2 at 0.8592 0.2125 0.0127; neighbours 1 Si at 1.59 Å, 1 Sn at 1.96 Å
O ×2 at 0.6478 0.7299 0.6783; neighbours 1 Si at 1.65 Å, 3 Sn at 2.06–2.77 Å
O ×2 at 0.8077 0.5854 0.5063; neighbours 2 Si at 1.62 Å
O ×2 at 0.7734 0.7211 0.1310; neighbours 1 Si at 1.59 Å, 1 Sn at 2.00 Å
O ×2 at 0.7163 0.2623 0.2005; neighbours 1 Si at 1.65 Å, 2 Sn at 2.00–2.24 Å
O ×2 at 0.6020 0.4000 0.8520; neighbours 1 Si at 1.63 Å, 2 Sn at 2.12–2.46 Å
O ×2 at 0.5577 0.0716 0.7713; neighbours 1 Si at 1.61 Å, 2 Sn at 2.31–2.34 Å
O ×2 at 0.6180 0.5868 0.3281; neighbours 2 Si at 1.69–1.74 Å, 1 Sn at 2.24 Å
O ×2 at 0.5725 0.2488 0.5113; neighbours 1 Si at 1.61 Å, 2 Sn at 1.97–2.65 Å
Volume 135.3 Å³ per formula unit, formation energy -2611 kJ/mol

---

Nb14S5
Space group Pnma (No. 62), 76 atoms in the conventional cell
Cell: a = 18.468 Å, b = 3.361 Å, c = 19.799 Å
Nb ×4 at 0.9668 0.2500 0.4552; neighbours 1 S at 2.66 Å, 6 Nb at 2.73–2.87 Å
Nb ×4 at 0.0080 0.2500 0.7738; neighbours 3 S at 2.49–2.54 Å, 2 Nb at 2.88 Å
Nb ×4 at 0.4483 0.2500 0.3849; neighbours 2 S at 2.48 Å, 6 Nb at 2.84–2.88 Å
Nb ×4 at 0.8983 0.7500 0.3641; neighbours 2 S at 2.49 Å, 4 Nb at 2.77–2.79 Å
Nb ×4 at 0.3608 0.7500 0.9818; neighbours 2 S at 2.47 Å, 2 Nb at 2.87 Å
Nb ×4 at 0.5509 0.7500 0.4494; neighbours 4 S at 2.47–2.77 Å, 2 Nb at 2.84 Å
Nb ×4 at 0.3295 0.7500 0.3491; neighbours 2 S at 2.60–2.68 Å, 4 Nb at 2.76–2.85 Å
Nb ×4 at 0.7548 0.2500 0.7961; neighbours 2 S at 2.55–2.59 Å, 2 Nb at 2.82 Å
Nb ×4 at 0.9287 0.2500 0.6207; neighbours 4 S at 2.51–2.68 Å
Nb ×4 at 0.2022 0.2500 0.3217; neighbours 4 S at 2.55 Å
Nb ×4 at 0.3603 0.2500 0.2426; neighbours 1 S at 2.67 Å, 6 Nb at 2.76–2.82 Å
Nb ×4 at 0.2184 0.7500 0.5825; neighbours 3 S at 2.55–3.25 Å
Nb ×4 at 0.3820 0.7500 0.6659; neighbours 4 S at 2.52 Å
Nb ×4 at 0.2015 0.7500 0.9664; neighbours 5 S at 2.47–2.55 Å
S ×4 at 0.5979 0.2500 0.5337; neighbours 8 Nb at 2.48–2.77 Å
S ×4 at 0.8786 0.2500 0.7387; neighbours 7 Nb at 2.49–2.55 Å
S ×4 at 0.7901 0.2500 0.5815; neighbours 9 Nb at 2.47–3.25 Å
S ×4 at 0.6780 0.7500 0.4107; neighbours 7 Nb at 2.47–2.59 Å
S ×4 at 0.0130 0.7500 0.6778; neighbours 8 Nb at 2.49–2.67 Å
Volume 307.3 Å³ per formula unit, formation energy -1225 kJ/mol

---

Na10Ca3Sn5P12O48
Space group P1 (No. 1), 234 atoms in the conventional cell
Cell: a = 8.873 Å, b = 15.327 Å, c = 21.879 Å, α = 89.63 °, β = 89.80 °, γ = 89.79 °
Na: neighbours 5 to 9 O at 2.16–3.00 Å
Ca: neighbours 6 to 7 O at 2.14–3.13 Å
Sn: neighbours 6 O at 1.97–2.12 Å
P: neighbours 4 O at 1.48–1.59 Å
O: neighbours 1 P at 1.48–1.59 Å, 0 to 1 Sn at 1.97–2.12 Å, 0 to 1 Ca at 2.14–3.13 Å, 0 to 3 Na at 2.16–3.00 Å
Volume 991.9 Å³ per formula unit, formation energy -19135 kJ/mol

---

EuCrHfSnO6
Space group P1 (No. 1), 40 atoms in the conventional cell
Cell: a = 7.895 Å, b = 7.929 Å, c = 7.957 Å, α = 90.51 °, β = 90.36 °, γ = 90.39 °
Eu ×1 at 0.0037 0.0488 0.9989; neighbours 9 O at 2.33–3.11 Å
Eu ×1 at 0.4817 0.5356 0.5016; neighbours 10 O at 2.37–3.30 Å
Eu ×1 at 0.4886 0.0246 0.4958; neighbours 10 O at 2.31–3.22 Å
Eu ×1 at 0.4892 0.4865 0.9878; neighbours 10 O at 2.37–3.19 Å
Hf ×1 at 0.7453 0.7550 0.7650; neighbours 6 O at 2.01–2.17 Å
Hf ×1 at 0.2324 0.2559 0.7327; neighbours 6 O at 1.98–2.17 Å
Hf ×1 at 0.7499 0.2602 0.2521; neighbours 6 O at 2.01–2.23 Å
Hf ×1 at 0.2595 0.7527 0.2372; neighbours 6 O at 2.00–2.15 Å
Cr ×1 at 0.2600 0.2507 0.2443; neighbours 6 O at 1.95–2.02 Å
Cr ×1 at 0.7466 0.7476 0.2530; neighbours 6 O at 1.98–2.04 Å
Cr ×1 at 0.2527 0.7493 0.7533; neighbours 6 O at 1.95–2.03 Å
Cr ×1 at 0.7420 0.2465 0.7538; neighbours 6 O at 1.96–2.04 Å
Sn ×1 at 0.9957 0.5640 0.4876; neighbours 5 O at 2.19–2.79 Å
Sn ×1 at 0.9861 0.5238 0.9980; neighbours 7 O at 2.23–2.89 Å
Sn ×1 at 0.4673 0.0342 0.9715; neighbours 8 O at 2.23–2.87 Å
Sn ×1 at 0.9639 0.0108 0.4692; neighbours 5 O at 2.21–2.86 Å
O ×1 at 0.7863 0.0028 0.8034; neighbours 1 Cr at 2.01 Å, 1 Hf at 2.01 Å, 1 Eu at 2.33 Å, 1 Sn at 2.87 Å
O ×1 at 0.2249 0.9940 0.7961; neighbours 1 Cr at 1.98 Å, 1 Hf at 2.14 Å, 1 Sn at 2.38 Å, 2 Eu at 2.42–3.19 Å
O ×1 at 0.8146 0.9883 0.2276; neighbours 1 Cr at 1.99 Å, 1 Hf at 2.23 Å, 1 Sn at 2.25 Å, 1 Eu at 2.41 Å
O ×1 at 0.2161 0.0013 0.2144; neighbours 1 Hf at 2.01 Å, 1 Cr at 2.02 Å, 2 Eu at 2.43–3.10 Å, 2 Sn at 2.79–2.85 Å
O ×1 at 0.0051 0.7135 0.7939; neighbours 1 Cr at 2.00 Å, 1 Hf at 2.09 Å, 2 Sn at 2.23–2.70 Å, 1 Eu at 3.11 Å
O ×1 at 0.9976 0.6940 0.2321; neighbours 1 Cr at 2.04 Å, 1 Hf at 2.12 Å, 2 Sn at 2.29 Å
O ×1 at 0.9881 0.2658 0.7861; neighbours 1 Cr at 1.96 Å, 1 Hf at 1.98 Å, 1 Eu at 2.43 Å, 1 Sn at 2.64 Å
O ×1 at 0.0084 0.2660 0.2219; neighbours 1 Cr at 2.00 Å, 1 Hf at 2.06 Å, 1 Eu at 2.46 Å, 2 Sn at 2.73–2.86 Å
O ×1 at 0.7164 0.6886 0.0119; neighbours 1 Cr at 1.98 Å, 1 Hf at 2.05 Å, 1 Eu at 2.40 Å, 1 Sn at 2.51 Å
O ×1 at 0.7152 0.2854 0.9988; neighbours 1 Cr at 1.98 Å, 1 Hf at 2.04 Å, 2 Eu at 2.40–2.96 Å, 2 Sn at 2.79–2.84 Å
O ×1 at 0.2986 0.7158 0.9918; neighbours 1 Cr at 1.95 Å, 1 Hf at 2.00 Å, 1 Eu at 2.37 Å, 2 Sn at 2.85–2.89 Å
O ×1 at 0.2898 0.2561 0.9976; neighbours 1 Cr at 1.98 Å, 1 Hf at 2.15 Å, 1 Sn at 2.27 Å, 2 Eu at 2.41–2.78 Å
O ×1 at 0.6848 0.4942 0.7190; neighbours 1 Cr at 2.04 Å, 1 Hf at 2.15 Å, 2 Eu at 2.38–2.65 Å
O ×1 at 0.3095 0.5015 0.7416; neighbours 1 Cr at 2.02 Å, 1 Hf at 2.04 Å, 2 Eu at 2.37–2.42 Å
O ×1 at 0.7003 0.5044 0.3007; neighbours 1 Cr at 2.00 Å, 1 Hf at 2.01 Å, 2 Eu at 2.37–2.99 Å, 1 Sn at 2.79 Å
O ×1 at 0.3228 0.4940 0.2504; neighbours 1 Cr at 1.99 Å, 1 Hf at 2.12 Å, 2 Eu at 2.37–2.48 Å
O ×1 at 0.4972 0.7898 0.6883; neighbours 1 Cr at 2.03 Å, 1 Hf at 2.07 Å, 2 Eu at 2.42–2.50 Å
O ×1 at 0.5075 0.7877 0.3183; neighbours 1 Cr at 1.99 Å, 1 Hf at 2.07 Å, 2 Eu at 2.35–2.49 Å
O ×1 at 0.4992 0.1919 0.7429; neighbours 1 Cr at 1.96 Å, 1 Hf at 2.17 Å, 1 Sn at 2.23 Å, 2 Eu at 2.36–3.03 Å
O ×1 at 0.5017 0.1953 0.2618; neighbours 1 Cr at 1.97 Å, 1 Hf at 2.02 Å, 3 Eu at 2.31–3.30 Å, 1 Sn at 2.64 Å
O ×1 at 0.8078 0.7736 0.5010; neighbours 1 Cr at 2.04 Å, 1 Hf at 2.17 Å, 2 Sn at 2.24–2.26 Å, 2 Eu at 3.18–3.22 Å
O ×1 at 0.7466 0.1800 0.5074; neighbours 1 Cr at 2.03 Å, 1 Hf at 2.13 Å, 1 Sn at 2.21 Å, 1 Eu at 2.37 Å
O ×1 at 0.2182 0.7304 0.5025; neighbours 1 Cr at 2.02 Å, 1 Hf at 2.15 Å, 1 Sn at 2.19 Å, 2 Eu at 2.60–3.15 Å
O ×1 at 0.2784 0.2395 0.4888; neighbours 1 Cr at 1.95 Å, 1 Hf at 1.98 Å, 2 Eu at 2.39–2.84 Å
Volume 124.5 Å³ per formula unit, formation energy -2707 kJ/mol

---

MgFe2O4
Space group Pmmn (No. 59), 28 atoms in the conventional cell, origin choice 2
Cell: a = 5.806 Å, b = 10.172 Å, c = 5.053 Å
Mg ×2 at 0.7500 0.2500 0.3556; neighbours 6 O at 2.06–2.22 Å
Mg ×2 at 0.7500 0.7500 0.0191; neighbours 6 O at 2.10–2.19 Å
Fe ×4 at 0.2500 0.9779 0.0081; neighbours 6 O at 1.95–2.16 Å
Fe ×4 at 0.0000 0.0000 0.5000; neighbours 6 O at 1.97–2.05 Å
O ×4 at 0.2500 0.8915 0.3533; neighbours 3 Fe at 1.95–1.97 Å, 1 Mg at 2.06 Å
O ×4 at 0.2500 0.0985 0.6974; neighbours 3 Fe at 1.99–2.03 Å, 1 Mg at 2.10 Å
O ×8 at 0.0034 0.1153 0.1676; neighbours 3 Fe at 1.96–2.16 Å, 2 Mg at 2.19–2.22 Å
Volume 74.6 Å³ per formula unit, formation energy -1345 kJ/mol

---

SrLaFeSnO6
Space group Pc (No. 7), 20 atoms in the conventional cell
Cell: a = 5.610 Å, b = 5.645 Å, c = 9.710 Å, β = 125.17 °
Sr ×2 at 0.2450 0.2231 0.7498; neighbours 12 O at 2.48–3.27 Å
La ×2 at 0.7597 0.7113 0.7505; neighbours 12 O at 2.42–3.41 Å
Fe ×2 at 0.0004 0.2475 0.9996; neighbours 6 O at 2.00–2.03 Å
Sn ×2 at 0.5004 0.2461 0.4999; neighbours 6 O at 2.04 Å
O ×2 at 0.3288 0.7632 0.7480; neighbours 1 Fe at 2.02 Å, 1 Sn at 2.05 Å, 2 La at 2.42–3.22 Å, 2 Sr at 2.64–3.09 Å
O ×2 at 0.6879 0.2690 0.7524; neighbours 1 Fe at 2.00 Å, 1 Sn at 2.04 Å, 2 Sr at 2.48–3.15 Å, 2 La at 2.53–3.18 Å
O ×2 at 0.1674 0.9631 0.9590; neighbours 1 Fe at 2.01 Å, 1 Sn at 2.05 Å, 2 La at 2.45–3.41 Å, 2 Sr at 2.74–2.80 Å
O ×2 at 0.8174 0.4725 0.5366; neighbours 1 Fe at 2.03 Å, 1 Sn at 2.05 Å, 2 Sr at 2.51–3.27 Å, 2 La at 2.65–2.80 Å
O ×2 at 0.2403 0.5297 0.4636; neighbours 1 Fe at 2.01 Å, 1 Sn at 2.06 Å, 2 Sr at 2.51–3.26 Å, 2 La at 2.64–2.82 Å
O ×2 at 0.7528 0.0424 0.0407; neighbours 1 Fe at 2.02 Å, 1 Sn at 2.04 Å, 2 La at 2.45–3.40 Å, 2 Sr at 2.74–2.80 Å
Volume 125.7 Å³ per formula unit, formation energy -2609 kJ/mol

---

V6O7F5
Space group P1 (No. 1), 18 atoms in the conventional cell
Cell: a = 4.562 Å, b = 5.494 Å, c = 7.600 Å, α = 85.74 °, β = 88.85 °, γ = 88.39 °
V ×1 at 0.5139 0.8301 0.6507; neighbours 3 O at 1.88–1.95 Å, 3 F at 2.00–2.08 Å
V ×1 at 0.5116 0.4847 0.0054; neighbours 5 O at 1.87–1.98 Å, 1 F at 2.11 Å
V ×1 at 0.4932 0.1703 0.3423; neighbours 4 O at 1.93–1.99 Å, 2 F at 2.01 Å
V ×1 at 0.0183 0.3373 0.6846; neighbours 3 O at 1.90–1.94 Å, 3 F at 2.01–2.09 Å
V ×1 at 0.9826 0.6618 0.3131; neighbours 3 O at 1.91 Å, 3 F at 2.01–2.11 Å
V ×1 at 0.9839 0.0121 0.0052; neighbours 3 O at 1.85–1.98 Å, 3 F at 1.99–2.02 Å
O ×1 at 0.7968 0.7054 0.0899; neighbours 3 V at 1.91–1.97 Å
O ×1 at 0.6999 0.2050 0.1094; neighbours 3 V at 1.85–1.99 Å
O ×1 at 0.6916 0.5355 0.7672; neighbours 3 V at 1.94–1.98 Å
O ×1 at 0.7086 0.8697 0.4303; neighbours 3 V at 1.88–1.98 Å
O ×1 at 0.2948 0.1260 0.5693; neighbours 3 V at 1.93–1.95 Å
O ×1 at 0.3055 0.4644 0.2345; neighbours 3 V at 1.92–1.96 Å
O ×1 at 0.2043 0.2975 0.9060; neighbours 3 V at 1.90–1.98 Å
F ×1 at 0.8022 0.3693 0.4431; neighbours 3 V at 2.01–2.09 Å
F ×1 at 0.7953 0.0367 0.7700; neighbours 3 V at 1.99–2.02 Å
F ×1 at 0.2946 0.8003 0.8929; neighbours 3 V at 2.02–2.11 Å
F ×1 at 0.2040 0.9627 0.2289; neighbours 3 V at 1.99–2.02 Å
F ×1 at 0.1989 0.6312 0.5571; neighbours 3 V at 2.00–2.11 Å
Volume 189.8 Å³ per formula unit, formation energy -4751 kJ/mol

---

Co2PS3
Space group P2_1 (No. 4), 12 atoms in the conventional cell
Cell: a = 5.411 Å, b = 5.451 Å, c = 5.471 Å, β = 90.50 °
Co ×2 at 0.0037 0.5008 0.7509; neighbours 1 P at 2.26 Å, 5 S at 2.29–2.31 Å
Co ×2 at 0.5009 0.4978 0.2465; neighbours 4 S at 2.25–2.30 Å, 2 P at 2.25 Å
P ×2 at 0.6113 0.1142 0.1341; neighbours 1 S at 2.14 Å, 3 Co at 2.25 Å
S ×2 at 0.8846 0.8889 0.6398; neighbours 1 S at 2.12 Å, 3 Co at 2.26–2.31 Å
S ×2 at 0.3879 0.8864 0.3629; neighbours 1 P at 2.14 Å, 3 Co at 2.29 Å
S ×2 at 0.1163 0.1118 0.8627; neighbours 1 S at 2.12 Å, 3 Co at 2.25–2.30 Å
Volume 80.7 Å³ per formula unit, formation energy -320 kJ/mol

---

Tl2AlF5
Space group Cmcm (No. 63), 32 atoms in the conventional cell
Cell: a = 8.784 Å, b = 8.808 Å, c = 7.428 Å
Al ×4 at 0.0000 0.0000 0.5000; neighbours 6 F at 1.78–1.86 Å
Tl ×8 at 0.7494 0.2483 0.2500; neighbours 8 F at 2.90–2.92 Å
F ×8 at 0.2031 0.0000 0.5000; neighbours 1 Al at 1.78 Å, 4 Tl at 2.90–2.92 Å
F ×4 at 0.5000 0.4980 0.2500; neighbours 2 Al at 1.86 Å
F ×8 at 0.5000 0.2974 0.5024; neighbours 1 Al at 1.78 Å, 4 Tl at 2.90–2.92 Å
Volume 143.7 Å³ per formula unit, formation energy -2197 kJ/mol